Polymorphs of Na11N7O16 (calculated, ±7 meV/atom)

A) P1, 460.6 Å³ per formula unit, energy above the lowest 0 meV/atom; a = 4.436 Å, b = 4.460 Å, c = 23.403 Å, α = 85.9 °, β = 87.1 °, γ = 86.7 °
   Na: 4 to 7 O at 2.10–2.83 Å
   N: 1 to 2 O at 1.25–1.34 Å, 0 to 1 N at 1.28 Å
   O: 0 to 1 O at 1.51 Å, 3 to 5 Na at 2.10–2.83 Å, 0 to 1 N at 1.25–1.34 Å
B) P1, 487.1 Å³ per formula unit, energy above the lowest 211 meV/atom; a = 4.611 Å, b = 6.206 Å, c = 17.658 Å, α = 87.1 °, β = 87.2 °, γ = 75.0 °
   Na: 4 to 6 O at 2.22–3.00 Å, 0 to 1 N at 2.40–2.72 Å
   N: 0 to 5 Na at 2.40–2.72 Å, 0 to 2 O at 1.19–1.37 Å, 0 to 1 N at 1.28 Å
   O: 0 to 1 O at 1.44–1.47 Å, 2 to 5 Na at 2.22–3.00 Å, 0 to 1 N at 1.19–1.37 Å

Polymorphs of Na12B26O45 (±13 kcal/mol)

a) Iba2, 834.2 Å³ per formula unit, energy above the lowest 0.0 kcal/mol; a = 9.493 Å, b = 33.156 Å, c = 10.601 Å
   Na: 5 to 7 O at 2.21–2.98 Å
   B: 3 to 4 O at 1.35–1.51 Å
   O: 2 B at 1.35–1.51 Å, 1 to 2 Na at 2.21–2.98 Å
b) Cc, 834.1 Å³ per formula unit, energy above the lowest 0.0 kcal/mol; a = 34.807 Å, b = 9.493 Å, c = 10.601 Å, β = 107.7 °
   Na: 5 to 7 O at 2.21–2.99 Å
   B: 3 to 4 O at 1.35–1.51 Å
   O: 2 B at 1.35–1.51 Å, 1 to 2 Na at 2.21–2.99 Å